Crystal structure (calculated, machine-learned potential, ±3 kJ/mol per atom)

### BaMg30TiO32
Space group Pmmm (No. 47), 64 atoms in the conventional cell
Cell: a = 8.503 Å, b = 8.521 Å, c = 8.560 Å
Ba ×1 at 0.5000 0.0000 0.5000; neighbours 6 O at 2.32–2.38 Å
Mg ×1 at 0.0000 0.0000 0.0000; neighbours 6 O at 2.06–2.14 Å
Mg ×1 at 0.0000 0.0000 0.5000; neighbours 6 O at 1.88–2.19 Å
Mg ×1 at 0.5000 0.5000 0.0000; neighbours 6 O at 2.03–2.15 Å
Mg ×1 at 0.5000 0.5000 0.5000; neighbours 6 O at 1.88–2.18 Å
Mg ×1 at 0.0000 0.5000 0.0000; neighbours 6 O at 2.10–2.13 Å
Mg ×1 at 0.0000 0.5000 0.5000; neighbours 6 O at 2.08–2.15 Å
Mg ×4 at 0.2408 0.0000 0.7550; neighbours 6 O at 2.05–2.21 Å
Mg ×4 at 0.2491 0.5000 0.7508; neighbours 6 O at 2.12–2.15 Å
Mg ×4 at 0.5000 0.7415 0.7563; neighbours 6 O at 2.06–2.21 Å
Mg ×4 at 0.0000 0.7487 0.7509; neighbours 6 O at 2.12–2.15 Å
Mg ×4 at 0.2492 0.7482 0.0000; neighbours 6 O at 2.12–2.15 Å
Mg ×4 at 0.2431 0.7423 0.5000; neighbours 6 O at 2.06–2.20 Å
Ti ×1 at 0.5000 0.0000 0.0000; neighbours 6 O at 1.96–2.23 Å
O ×2 at 0.5000 0.7387 0.0000; neighbours 5 Mg at 2.03–2.13 Å, 1 Ti at 2.23 Å
O ×2 at 0.5000 0.7212 0.5000; neighbours 5 Mg at 1.88–2.20 Å, 1 Ba at 2.38 Å
O ×2 at 0.0000 0.7485 0.0000; neighbours 6 Mg at 2.12–2.14 Å
O ×2 at 0.0000 0.7445 0.5000; neighbours 6 Mg at 2.07–2.18 Å
O ×8 at 0.2503 0.7506 0.7498; neighbours 6 Mg at 2.13–2.14 Å
O ×2 at 0.5000 0.0000 0.7715; neighbours 1 Ti at 1.96 Å, 4 Mg at 2.21 Å, 1 Ba at 2.32 Å
O ×2 at 0.0000 0.0000 0.7556; neighbours 6 Mg at 2.05–2.19 Å
O ×2 at 0.5000 0.5000 0.7549; neighbours 6 Mg at 2.06–2.18 Å
O ×2 at 0.0000 0.5000 0.7514; neighbours 6 Mg at 2.12–2.15 Å
O ×2 at 0.2427 0.0000 0.0000; neighbours 5 Mg at 2.06–2.15 Å, 1 Ti at 2.19 Å
O ×2 at 0.2213 0.0000 0.5000; neighbours 5 Mg at 1.88–2.20 Å, 1 Ba at 2.37 Å
O ×2 at 0.2475 0.5000 0.0000; neighbours 6 Mg at 2.10–2.15 Å
O ×2 at 0.2443 0.5000 0.5000; neighbours 6 Mg at 2.06–2.17 Å
Volume 620.3 Å³ per formula unit, formation energy -18516 kJ/mol


Crystal structure (±0.05 eV per atom)

### Na2H6PSe3O3
Space group P2_1/c (No. 14), 240 atoms in the conventional cell
Cell: a = 26.024 Å, b = 7.217 Å, c = 20.670 Å, β = 113.30 °
Na ×4 at 0.9796 0.9316 0.7681; neighbours 1 O at 2.30 Å, 4 Se at 2.93–3.21 Å
Na ×4 at 0.1302 0.7167 0.1363; neighbours 4 O at 2.37–2.43 Å, 2 Se at 3.00–3.04 Å
Na ×4 at 0.1315 0.2184 0.1368; neighbours 6 O at 2.37–2.47 Å
Na ×4 at 0.1504 0.2960 0.9512; neighbours 1 O at 2.30 Å, 5 Se at 2.91–3.34 Å
Na ×4 at 0.4798 0.5363 0.2105; neighbours 1 O at 2.30 Å, 4 Se at 2.92–3.19 Å
Na ×4 at 0.3492 0.6686 0.2997; neighbours 1 O at 2.31 Å, 5 Se at 2.95–3.27 Å
Na ×4 at 0.3694 0.2876 0.5065; neighbours 4 O at 2.39–2.44 Å, 2 Se at 3.02–3.06 Å
Na ×4 at 0.3686 0.7865 0.5051; neighbours 6 O at 2.38–2.46 Å
P ×4 at 0.1043 0.7577 0.9249; neighbours 3 Se at 2.16–2.18 Å, 1 P at 2.26 Å
P ×4 at 0.1432 0.7654 0.8449; neighbours 3 Se at 2.17–2.19 Å, 1 P at 2.26 Å
P ×4 at 0.3960 0.2140 0.3214; neighbours 3 Se at 2.16–2.18 Å, 1 P at 2.26 Å
P ×4 at 0.3572 0.1934 0.2027; neighbours 3 Se at 2.17–2.19 Å, 1 P at 2.26 Å
H ×4 at 0.8771 0.7915 0.7311; neighbours 1 O at 0.97 Å
H ×4 at 0.9121 0.6205 0.7675; neighbours 1 O at 0.97 Å
H ×4 at 0.2277 0.4495 0.1994; neighbours 1 O at 0.97 Å
H ×4 at 0.1972 0.4713 0.2495; neighbours 1 O at 0.97 Å
H ×4 at 0.1905 0.0498 0.0596; neighbours 1 O at 0.97 Å
H ×4 at 0.2241 0.2248 0.0944; neighbours 1 O at 0.97 Å
H ×4 at 0.0636 0.4746 0.0225; neighbours 1 O at 0.97 Å
H ×4 at 0.0351 0.4473 0.0750; neighbours 1 O at 0.97 Å
H ×4 at 0.0325 0.9860 0.0803; neighbours 1 O at 0.97 Å
H ×4 at 0.0630 0.9800 0.0294; neighbours 1 O at 0.97 Å
H ×4 at 0.2259 0.9774 0.1991; neighbours 1 O at 0.97 Å
H ×4 at 0.1929 0.9711 0.2470; neighbours 1 O at 0.97 Å
H ×4 at 0.3760 0.6802 0.1456; neighbours 1 O at 0.97 Å
H ×4 at 0.4128 0.8464 0.1459; neighbours 1 O at 0.97 Å
H ×4 at 0.3094 0.9234 0.3664; neighbours 1 O at 0.97 Å
H ×4 at 0.2771 0.7478 0.3711; neighbours 1 O at 0.97 Å
H ×4 at 0.2715 0.0138 0.4670; neighbours 1 O at 0.97 Å
H ×4 at 0.3018 0.0416 0.5475; neighbours 1 O at 0.97 Å
H ×4 at 0.4672 0.0223 0.5490; neighbours 1 O at 0.97 Å
H ×4 at 0.4367 0.0208 0.4679; neighbours 1 O at 0.97 Å
H ×4 at 0.3069 0.5448 0.5590; neighbours 1 O at 0.97 Å
H ×4 at 0.2745 0.5445 0.4782; neighbours 1 O at 0.97 Å
H ×4 at 0.4365 0.5246 0.4578; neighbours 1 O at 0.97 Å
H ×4 at 0.4651 0.5578 0.5384; neighbours 1 O at 0.97 Å
Se ×4 at 0.0609 0.0225 0.9130; neighbours 1 P at 2.18 Å, 2 Na at 2.92–2.98 Å
Se ×4 at 0.1755 0.7174 0.0234; neighbours 1 P at 2.16 Å, 2 Na at 3.00–3.34 Å
Se ×4 at 0.0464 0.5236 0.8936; neighbours 1 P at 2.18 Å, 2 Na at 2.98–3.21 Å
Se ×4 at 0.1988 0.0029 0.8684; neighbours 1 P at 2.17 Å, 1 Na at 3.27 Å
Se ×4 at 0.1872 0.5016 0.8564; neighbours 1 P at 2.19 Å, 1 Na at 2.91 Å
Se ×4 at 0.0748 0.7919 0.7410; neighbours 1 P at 2.19 Å, 3 Na at 2.93–3.04 Å
Se ×4 at 0.3246 0.2589 0.3482; neighbours 1 P at 2.16 Å, 2 Na at 3.02–3.27 Å
Se ×4 at 0.4533 0.4494 0.3453; neighbours 1 P at 2.18 Å, 2 Na at 2.95–3.19 Å
Se ×4 at 0.4398 0.9509 0.3558; neighbours 1 P at 2.18 Å, 2 Na at 2.98 Å
Se ×4 at 0.3073 0.4444 0.1645; neighbours 1 P at 2.19 Å, 1 Na at 3.03 Å
Se ×4 at 0.4257 0.1763 0.1668; neighbours 1 P at 2.19 Å, 3 Na at 2.92–3.06 Å
Se ×4 at 0.3075 0.9419 0.1767; neighbours 1 P at 2.17 Å, 1 Na at 3.06 Å
O ×4 at 0.9082 0.7527 0.7739; neighbours 2 H at 0.97 Å, 2 Na at 2.30–2.46 Å
O ×4 at 0.1909 0.4684 0.1999; neighbours 2 H at 0.97 Å, 2 Na at 2.40 Å
O ×4 at 0.1868 0.1829 0.0643; neighbours 2 H at 0.97 Å, 2 Na at 2.30–2.47 Å
O ×4 at 0.0713 0.4617 0.0723; neighbours 2 H at 0.97 Å, 2 Na at 2.38–2.43 Å
O ×4 at 0.0691 0.9711 0.0790; neighbours 2 H at 0.97 Å, 2 Na at 2.39–2.41 Å
O ×4 at 0.1883 0.9661 0.1980; neighbours 2 H at 0.97 Å, 2 Na at 2.37 Å
O ×4 at 0.4078 0.7147 0.1348; neighbours 2 H at 0.97 Å, 2 Na at 2.30–2.46 Å
O ×4 at 0.3140 0.7915 0.3772; neighbours 2 H at 0.97 Å, 2 Na at 2.31–2.46 Å
O ×4 at 0.3080 0.0378 0.5040; neighbours 2 H at 0.97 Å, 2 Na at 2.40 Å
O ×4 at 0.4305 0.0345 0.5111; neighbours 2 H at 0.97 Å, 2 Na at 2.38–2.40 Å
O ×4 at 0.3121 0.5383 0.5149; neighbours 2 H at 0.97 Å, 2 Na at 2.38–2.39 Å
O ×4 at 0.4290 0.5410 0.4999; neighbours 2 H at 0.97 Å, 2 Na at 2.40–2.44 Å
Volume 222.9 Å³ per formula unit, formation energy -15.39 eV per formula unit